Relaxed crystal structure (computed, machine-learned potential, ±0.03 eV per atom)

AgCr2S4
Space group Pnma (No. 62), 28 atoms in the conventional cell
Cell: a = 11.583 Å, b = 3.464 Å, c = 11.791 Å
Cr ×4 at 0.0993 0.2500 0.5779; neighbours 6 S at 2.37–2.44 Å
Cr ×4 at 0.1598 0.2500 0.2074; neighbours 6 S at 2.34–2.48 Å
Ag ×4 at 0.1254 0.7500 0.9100; neighbours 7 S at 2.62–2.82 Å
S ×4 at 0.0555 0.7500 0.1214; neighbours 2 Cr at 2.34 Å, 3 Ag at 2.62–2.74 Å
S ×4 at 0.0379 0.2500 0.3801; neighbours 4 Cr at 2.40–2.48 Å
S ×4 at 0.2025 0.2500 0.7537; neighbours 3 Cr at 2.39–2.42 Å, 2 Ag at 2.68 Å
S ×4 at 0.2315 0.7500 0.5351; neighbours 3 Cr at 2.37–2.39 Å, 2 Ag at 2.82 Å
Volume 118.3 Å³ per formula unit, formation energy −4.13 eV per formula unit